Crystal structure (calculated, ±0.03 eV/atom)

### Er2Se3O12
Space group C2 (No. 5), 34 atoms in the conventional cell
Cell: a = 12.350 Å, b = 6.748 Å, c = 6.506 Å, β = 98.24 °
Er ×4 at 0.7629 0.9251 0.6355; neighbours 7 O at 2.24–2.42 Å
Se ×4 at 0.6908 0.9480 0.1435; neighbours 3 O at 1.66–1.72 Å
Se ×2 at 0.5000 0.1694 0.5000; neighbours 4 O at 1.63 Å
O ×4 at 0.7777 0.8902 0.9809; neighbours 1 Se at 1.66 Å, 1 Er at 2.24 Å
O ×4 at 0.7335 0.5955 0.6749; neighbours 1 Se at 1.72 Å, 2 Er at 2.27–2.33 Å
O ×4 at 0.9360 0.8092 0.6478; neighbours 1 Se at 1.63 Å, 1 Er at 2.27 Å
O ×4 at 0.8011 0.2539 0.6854; neighbours 1 Se at 1.71 Å, 2 Er at 2.28–2.42 Å
O ×4 at 0.5877 0.0270 0.6427; neighbours 1 Se at 1.63 Å, 1 Er at 2.28 Å
O ×4 at 0.5250 0.6415 0.9265; neighbours 1 O at 1.21 Å
Volume 268.3 Å³ per formula unit, formation energy -1.780 eV/atom